Mixtures of solids and their lowest-energy products at 0 K (computed, machine-learned potential)

3 As2O5 + 10 Sm ⟶ 6 As + 5 Sm2O3
Formation energies (kJ/mol): As2O5 -913; Sm 0; As 0; Sm2O3 -1818.
ΔE = 6×(0) + 5×(-1818) − 3×(-913) − 10×(0) = -6351 ± 60 kJ/mol

EuBr3 + PmBr3: no products of lower energy found

* * *

3 CuBr2 + 2 Nd = 3 Cu + 2 NdBr3   -13.58 ± 0.2 eV
40 AuF3 + 24 V = 31 Au + 3 Au3F8 + 24 VF4   -222.54 ± 0.8 eV
IrTe2 + ZrTe2: no products of lower energy found
3 HgBr2 + 2 Dy = 3 Hg + 2 DyBr3   -11.25 ± 0.2 eV
ZrO2 + PbO: no products of lower energy found
Er2S3 + PdS2: no products of lower energy found

* * *

2 RhI3 + 3 Ca ⟶ 2 Rh + 3 CaI2   -324 ± 5 kcal/mol
Tm2Se3 + Ag2Se ⟶ 2 AgTmSe2   -5 ± 6 kcal/mol
Hg2Cl2 + AsCl5 ⟶ AsCl3 + 2 HgCl2   -43 ± 1.7 kcal/mol
ZnF2 + RuF4: no products of lower energy found
2 AsBr3 + 3 Eu ⟶ 2 As + 3 EuBr2   -412 ± 5 kcal/mol
ScI3 + GeI2: no products of lower energy found
WBr6 + 2 EuBr2 ⟶ 2 EuBr3 + WBr4   -5 ± 2 kcal/mol
3 ReO2 + 4 La ⟶ 3 Re + 2 La2O3   -536 ± 6 kcal/mol

* * *

3 IrTe2 + 4 U ⟶ UIr3 + 3 UTe2   -216 ± 11 kcal/mol
ScCl3 + Hg2Cl2: no products of lower energy found